# Crystal structures (calculated, machine-learned potential, ±5 kJ/mol per atom)

### HfH6P2O10
Space group P2_1 (No. 4), 38 atoms in the conventional cell
Cell: a = 5.281 Å, b = 6.576 Å, c = 13.241 Å, β = 100.18 °
Hf ×2; neighbours 6 O at 2.01–2.10 Å
P ×2; neighbours 4 O at 1.52 Å
P ×2; neighbours 4 O at 1.50–1.56 Å
H ×2; neighbours 1 O at 0.99 Å
H ×2; neighbours 1 O at 1.00 Å
H ×2; neighbours 1 O at 0.97 Å
H ×2; neighbours 1 O at 0.96 Å
H ×2; neighbours 1 O at 0.97 Å
H ×2; neighbours 1 O at 0.97 Å
O ×2; neighbours 1 P at 1.52 Å, 1 Hf at 2.01 Å
O ×2; neighbours 1 P at 1.53 Å, 1 Hf at 2.08 Å
O ×2; neighbours 1 P at 1.52 Å, 1 Hf at 2.04 Å
O ×2; neighbours 1 P at 1.52 Å, 1 Hf at 2.03 Å
O ×2; neighbours 1 P at 1.50 Å, 1 Hf at 2.10 Å
O ×2; neighbours 1 P at 1.50 Å, 1 Hf at 2.07 Å
O ×2; neighbours 1 H at 0.99 Å, 1 P at 1.56 Å
O ×2; neighbours 1 H at 1.00 Å, 1 P at 1.56 Å
O ×2; neighbours 2 H at 0.97 Å
O ×2; neighbours 2 H at 0.96 Å
Volume 226.3 Å³ per formula unit, formation energy -3854 kJ/mol

---

### HfV2H4
Space group I4_1/a (No. 88), 28 atoms in the conventional cell
Cell: a = 5.406 Å, c = 7.811 Å
Hf ×4; neighbours 8 H at 2.02–2.04 Å
V ×8; neighbours 4 H at 1.80–1.83 Å, 6 V at 2.70–2.73 Å
H ×16; neighbours 2 V at 1.80–1.83 Å, 2 Hf at 2.02–2.04 Å
Volume 57.1 Å³ per formula unit, formation energy -230 kJ/mol

---

### KHgH2I3O
Space group Pna2_1 (No. 33), 32 atoms in the conventional cell
Cell: a = 8.567 Å, b = 9.142 Å, c = 11.368 Å
K ×4; neighbours 2 O at 2.73 Å, 6 I at 3.60–4.46 Å
Hg ×4; neighbours 4 I at 2.71–2.91 Å
H ×4; neighbours 1 O at 0.97 Å
H ×4; neighbours 1 O at 0.97 Å
I ×4; neighbours 1 Hg at 2.71 Å, 3 K at 3.62–4.46 Å
I ×4; neighbours 1 Hg at 2.74 Å, 2 K at 3.61–3.63 Å
I ×4; neighbours 2 Hg at 2.83–2.91 Å, 1 K at 3.60 Å
O ×4; neighbours 2 H at 0.97 Å, 2 K at 2.73 Å
Volume 222.6 Å³ per formula unit, formation energy -761 kJ/mol

---

### HgH6NI3O
Space group Cc (No. 9), 48 atoms in the conventional cell
Cell: a = 10.904 Å, b = 9.736 Å, c = 8.621 Å, β = 90.27 °
Hg ×4; neighbours 4 I at 2.73–2.87 Å
H ×4; neighbours 1 N at 1.03 Å
H ×4; neighbours 1 N at 1.02 Å
H ×4; neighbours 1 N at 1.02 Å
H ×4; neighbours 1 N at 1.03 Å
H ×4; neighbours 1 O at 0.97 Å
H ×4; neighbours 1 O at 0.97 Å
I ×4; neighbours 1 Hg at 2.73 Å
I ×4; neighbours 1 Hg at 2.73 Å
I ×4; neighbours 2 Hg at 2.84–2.87 Å
N ×4; neighbours 4 H at 1.02 Å
O ×4; neighbours 2 H at 0.97 Å
Volume 228.8 Å³ per formula unit, formation energy -707 kJ/mol